# Relaxed crystal structures (calculated, machine-learned potential, ±5 kJ/mol per atom)

CrNb4S8
Space group P6_3/mmc (No. 194), 26 atoms in the conventional cell
Cell: a = 6.612 Å, c = 11.957 Å
Nb ×6; neighbours 6 S at 2.44–2.49 Å
Nb ×2; neighbours 6 S at 2.47 Å
Cr ×2; neighbours 6 S at 2.39 Å
S ×12; neighbours 1 Cr at 2.39 Å, 3 Nb at 2.47–2.49 Å
S ×4; neighbours 3 Nb at 2.44 Å
Volume 226.4 Å³ per formula unit, formation energy -1600 kJ/mol

---

OsC6N9
Space group P-1 (No. 2), 32 atoms in the conventional cell
Cell: a = 6.637 Å, b = 7.682 Å, c = 10.146 Å, α = 84.56 °, β = 75.90 °, γ = 64.80 °
Os ×2; neighbours 6 N at 2.03 Å
C ×2; neighbours 2 N at 1.17–1.30 Å
C ×2; neighbours 2 N at 1.17–1.30 Å
C ×2; neighbours 2 N at 1.17–1.30 Å
C ×2; neighbours 2 N at 1.17–1.29 Å
C ×2; neighbours 2 N at 1.17–1.29 Å
C ×2; neighbours 2 N at 1.17–1.30 Å
N ×2; neighbours 2 C at 1.30 Å
N ×2; neighbours 1 C at 1.17 Å, 1 Os at 2.04 Å
N ×2; neighbours 1 C at 1.17 Å, 1 Os at 2.04 Å
N ×2; neighbours 2 C at 1.29 Å
N ×2; neighbours 2 C at 1.29 Å
N ×2; neighbours 1 C at 1.17 Å, 1 Os at 2.03 Å
N ×2; neighbours 1 C at 1.17 Å, 1 Os at 2.03 Å
N ×2; neighbours 1 C at 1.17 Å, 1 Os at 2.03 Å
N ×2; neighbours 1 C at 1.17 Å, 1 Os at 2.04 Å
Volume 227.0 Å³ per formula unit, formation energy 936 kJ/mol

---

Pb3ZrTi2O9
Space group Pmm2 (No. 25), 15 atoms in the conventional cell
Cell: a = 3.973 Å, b = 11.806 Å, c = 4.244 Å
Zr ×1; neighbours 6 O at 1.96–2.29 Å
Ti ×2; neighbours 6 O at 1.74–2.50 Å
Pb ×2; neighbours 8 O at 2.45–2.89 Å
Pb ×1; neighbours 8 O at 2.45–2.83 Å
O ×1; neighbours 2 Zr at 2.02 Å, 2 Pb at 2.53 Å
O ×2; neighbours 2 Ti at 2.02 Å, 2 Pb at 2.45 Å
O ×2; neighbours 1 Ti at 1.94 Å, 1 Zr at 2.12 Å, 2 Pb at 2.50 Å
O ×1; neighbours 2 Ti at 1.96 Å, 2 Pb at 2.48 Å
O ×1; neighbours 2 Zr at 1.96–2.29 Å, 4 Pb at 2.89 Å
O ×2; neighbours 2 Ti at 1.74–2.50 Å, 4 Pb at 2.82 Å
Volume 199.1 Å³ per formula unit, formation energy -3663 kJ/mol

---

Ca2CdPb
Space group Fm-3m (No. 225), 16 atoms in the conventional cell
Cell: a = 7.680 Å
Ca ×8; neighbours 4 Cd at 3.33 Å, 4 Pb at 3.33 Å, 6 Ca at 3.84 Å
Cd ×4; neighbours 8 Ca at 3.33 Å
Pb ×4; neighbours 8 Ca at 3.33 Å
Volume 113.2 Å³ per formula unit, formation energy -201 kJ/mol

---

CrPO4
Space group C2/c (No. 15), 96 atoms in the conventional cell
Cell: a = 17.602 Å, b = 4.912 Å, c = 15.182 Å, β = 121.64 °
Cr ×8; neighbours 6 O at 1.87–2.10 Å
Cr ×4; neighbours 4 O at 1.88–1.91 Å
Cr ×4; neighbours 6 O at 1.93–2.12 Å
P ×8; neighbours 4 O at 1.44–1.60 Å
P ×8; neighbours 4 O at 1.50–1.58 Å
O ×8; neighbours 1 P at 1.60 Å, 2 Cr at 1.88–2.10 Å
O ×8; neighbours 1 P at 1.50 Å, 1 Cr at 1.87 Å
O ×8; neighbours 1 P at 1.54 Å, 1 Cr at 1.91 Å
O ×8; neighbours 1 P at 1.59 Å, 2 Cr at 1.91–2.05 Å
O ×8; neighbours 1 P at 1.52 Å, 1 Cr at 1.93 Å
O ×8; neighbours 1 P at 1.58 Å, 2 Cr at 2.03–2.12 Å
O ×8; neighbours 1 P at 1.57 Å, 2 Cr at 2.00–2.04 Å
O ×8; neighbours 1 P at 1.44 Å
Volume 69.8 Å³ per formula unit, formation energy -1299 kJ/mol

---

Dy5Cl11
Space group Pnma (No. 62), 64 atoms in the conventional cell
Cell: a = 7.030 Å, b = 34.290 Å, c = 6.578 Å
Dy ×8; neighbours 7 Cl at 2.78–2.96 Å
Dy ×8; neighbours 8 Cl at 2.76–3.39 Å
Dy ×4; neighbours 8 Cl at 2.75–2.94 Å
Cl ×8; neighbours 3 Dy at 2.79–2.84 Å
Cl ×8; neighbours 3 Dy at 2.78–2.83 Å
Cl ×8; neighbours 4 Dy at 2.88–2.96 Å
Cl ×8; neighbours 4 Dy at 2.86–2.93 Å
Cl ×8; neighbours 3 Dy at 2.76–2.94 Å
Cl ×4; neighbours 4 Dy at 2.75–3.39 Å
Volume 396.4 Å³ per formula unit, formation energy -3805 kJ/mol